# Crystal structure (computed, from a machine-learned potential, ±0.7 kcal/mol per atom)

### CuNb3O8
Space group P2_1/c (No. 14), 48 atoms in the conventional cell
Cell: a = 7.494 Å, b = 5.050 Å, c = 15.301 Å, β = 107.21 °
Nb ×4 at 0.9851 0.7444 0.3347; neighbours 6 O at 1.83–2.32 Å
Nb ×4 at 0.2497 0.2482 0.4235; neighbours 6 O at 1.83–2.27 Å
Nb ×4 at 0.4914 0.7349 0.3319; neighbours 6 O at 1.85–2.12 Å
Cu ×4 at 0.2358 0.7432 0.0778; neighbours 6 O at 2.09–2.38 Å
O ×4 at 0.2771 0.9169 0.3447; neighbours 3 Nb at 1.91–2.32 Å
O ×4 at 0.4589 0.4220 0.3979; neighbours 2 Nb at 1.93 Å, 1 Cu at 2.38 Å
O ×4 at 0.1464 0.5663 0.4510; neighbours 2 Nb at 1.88–2.04 Å, 1 Cu at 2.09 Å
O ×4 at 0.0003 0.0625 0.4015; neighbours 2 Nb at 1.89–2.03 Å, 1 Cu at 2.10 Å
O ×4 at 0.4182 0.9294 0.7189; neighbours 2 Nb at 1.85–2.06 Å, 1 Cu at 2.36 Å
O ×4 at 0.7646 0.8903 0.8430; neighbours 2 Nb at 1.83–2.10 Å, 1 Cu at 2.21 Å
O ×4 at 0.0856 0.0855 0.7850; neighbours 3 Nb at 1.95–2.27 Å
O ×4 at 0.6446 0.6124 0.9617; neighbours 2 Nb at 1.83–2.12 Å, 1 Cu at 2.17 Å
Volume 138.3 Å³ per formula unit, formation energy -705 kcal/mol